Crystal structures (computed, ±0.05 eV/atom)

Li2H6PO6
Space group Ia-3 (No. 206), 240 atoms in the conventional cell
Cell: a = 12.622 Å
Li ×24 at 0.9010 0.5000 0.7500; neighbours 4 O at 1.92–1.98 Å
Li ×8 at 0.7500 0.7500 0.2500; neighbours 6 O at 2.17 Å
P ×16 at 0.5499 0.0499 0.4501; neighbours 3 O at 1.53 Å, 1 P at 2.18 Å
H ×48 at 0.0600 0.3483 0.7427; neighbours 1 O at 0.98 Å
H ×48 at 0.1237 0.3800 0.8414; neighbours 1 O at 0.98 Å
O ×48 at 0.9859 0.5759 0.8507; neighbours 1 P at 1.53 Å, 1 Li at 1.92 Å
O ×48 at 0.1006 0.3175 0.8012; neighbours 2 H at 0.98 Å, 2 Li at 1.98–2.17 Å
Volume 125.7 Å³ per formula unit, formation energy −1.699 eV/atom

---

LiH2PO3
Space group Pna2_1 (No. 33), 28 atoms in the conventional cell
Cell: a = 10.978 Å, b = 5.024 Å, c = 5.138 Å
Li ×4 at 0.4206 0.4864 0.2596; neighbours 4 O at 1.91–2.00 Å
P ×4 at 0.3473 0.1768 0.7429; neighbours 1 H at 1.39 Å, 3 O at 1.50–1.59 Å
H ×4 at 0.1571 0.5021 0.6239; neighbours 1 O at 1.01 Å
H ×4 at 0.6272 0.0796 0.1571; neighbours 1 P at 1.39 Å
O ×4 at 0.4315 0.3745 0.6187; neighbours 1 P at 1.50 Å, 2 Li at 1.91–1.93 Å
O ×4 at 0.1199 0.6660 0.5440; neighbours 1 H at 1.01 Å, 1 P at 1.59 Å, 1 Li at 2.00 Å
O ×4 at 0.2132 0.2259 0.7044; neighbours 1 P at 1.51 Å, 1 Li at 1.92 Å
Volume 70.8 Å³ per formula unit, formation energy −1.859 eV/atom

---

Li2H3PO4
Space group P2_1/c (No. 14), 80 atoms in the conventional cell
Cell: a = 4.992 Å, b = 8.968 Å, c = 16.889 Å, β = 92.89 °
Li ×4 at 0.8224 0.8527 0.9532; neighbours 4 O at 1.89–2.00 Å
Li ×4 at 0.8133 0.1793 0.8905; neighbours 4 O at 1.91–1.97 Å
Li ×4 at 0.3078 0.3431 0.9408; neighbours 4 O at 1.91–1.97 Å
Li ×4 at 0.3056 0.6688 0.9474; neighbours 4 O at 1.87–2.04 Å
P ×4 at 0.8023 0.5116 0.8997; neighbours 1 H at 1.39 Å, 3 O at 1.52 Å
P ×4 at 0.3037 0.0017 0.8920; neighbours 1 H at 1.40 Å, 3 O at 1.51–1.53 Å
H ×4 at 0.2288 0.0106 0.8112; neighbours 1 P at 1.40 Å
H ×4 at 0.9329 0.2646 0.7527; neighbours 1 O at 0.97 Å
H ×4 at 0.6216 0.2662 0.7600; neighbours 1 O at 0.97 Å
H ×4 at 0.7090 0.9220 0.7999; neighbours 1 O at 0.97 Å
H ×4 at 0.7673 0.9405 0.7117; neighbours 1 O at 0.97 Å
H ×4 at 0.7018 0.5230 0.8213; neighbours 1 P at 1.39 Å
O ×4 at 0.6903 0.3672 0.9333; neighbours 1 P at 1.53 Å, 3 Li at 1.93–2.04 Å
O ×4 at 0.1064 0.5070 0.8975; neighbours 1 P at 1.52 Å, 2 Li at 1.91–1.93 Å
O ×4 at 0.6980 0.6475 0.9427; neighbours 1 P at 1.53 Å, 3 Li at 1.95–1.97 Å
O ×4 at 0.1815 0.8609 0.9236; neighbours 1 P at 1.51 Å, 2 Li at 1.87–1.89 Å
O ×4 at 0.6089 0.9996 0.8975; neighbours 1 P at 1.52 Å, 2 Li at 1.91 Å
O ×4 at 0.1865 0.1419 0.9287; neighbours 1 P at 1.53 Å, 3 Li at 1.91–2.00 Å
O ×4 at 0.7844 0.2119 0.7751; neighbours 2 H at 0.97 Å, 1 Li at 1.97 Å
O ×4 at 0.7318 0.8657 0.7514; neighbours 2 H at 0.97 Å
Volume 94.4 Å³ per formula unit, formation energy −1.891 eV/atom

---

LiVH5P2O9
Space group Pna2_1 (No. 33), 72 atoms in the conventional cell
Cell: a = 15.132 Å, b = 6.572 Å, c = 7.701 Å
Li ×4 at 0.9965 0.2613 0.7626; neighbours 4 O at 2.02–2.22 Å
V ×4 at 0.1935 0.8990 0.2495; neighbours 6 O at 2.10–2.17 Å
P ×4 at 0.1334 0.5909 0.9398; neighbours 4 O at 1.50–1.63 Å
P ×4 at 0.1360 0.6091 0.5678; neighbours 4 O at 1.49–1.59 Å
H ×4 at 0.0118 0.4843 0.5086; neighbours 1 O at 1.03 Å
H ×4 at 0.0923 0.2293 0.3436; neighbours 1 O at 0.97 Å
H ×4 at 0.0906 0.2274 0.1408; neighbours 1 O at 0.97 Å
H ×4 at 0.2180 0.0772 0.8492; neighbours 1 O at 0.97 Å
H ×4 at 0.2208 0.0799 0.6438; neighbours 1 O at 0.98 Å
O ×4 at 0.0685 0.4129 0.9412; neighbours 1 P at 1.53 Å, 1 Li at 2.02 Å
O ×4 at 0.0697 0.4233 0.5540; neighbours 1 H at 1.03 Å, 1 P at 1.58 Å, 1 Li at 2.22 Å
O ×4 at 0.0964 0.1416 0.2431; neighbours 2 H at 0.97 Å, 1 V at 2.17 Å
O ×4 at 0.1183 0.7043 0.7542; neighbours 2 P at 1.59–1.63 Å
O ×4 at 0.1080 0.7642 0.4362; neighbours 1 P at 1.50 Å, 1 Li at 2.08 Å, 1 V at 2.13 Å
O ×4 at 0.1069 0.7456 0.0752; neighbours 1 P at 1.51 Å, 1 V at 2.13 Å, 1 Li at 2.13 Å
O ×4 at 0.2091 0.1615 0.7471; neighbours 2 H at 0.97 Å, 1 V at 2.15 Å
O ×4 at 0.2290 0.5296 0.9460; neighbours 1 P at 1.50 Å, 1 V at 2.10 Å
O ×4 at 0.2287 0.5334 0.5559; neighbours 1 P at 1.49 Å, 1 V at 2.10 Å
Volume 191.5 Å³ per formula unit, formation energy −1.922 eV/atom

---

LiV2H2P4O16
Space group P1 (No. 1), 50 atoms in the conventional cell
Cell: a = 7.206 Å, b = 9.087 Å, c = 9.153 Å, α = 116.29 °, β = 97.17 °, γ = 97.17 °
Li ×1 at 0.6450 0.7283 0.3517; neighbours 5 O at 1.92–2.12 Å
Li ×1 at 0.3530 0.2657 0.6421; neighbours 5 O at 1.89–2.16 Å
V ×1 at 0.9900 0.4996 0.9994; neighbours 6 O at 1.78–1.95 Å
V ×1 at 0.4996 0.4988 0.4983; neighbours 6 O at 1.81–2.00 Å
V ×1 at 0.5080 0.9990 0.9935; neighbours 6 O at 1.81–1.98 Å
V ×1 at 0.9987 0.0030 0.4999; neighbours 6 O at 1.82–1.96 Å
P ×1 at 0.7698 0.8818 0.7323; neighbours 4 O at 1.47–1.59 Å
P ×1 at 0.2330 0.6123 0.7681; neighbours 4 O at 1.52 Å
P ×1 at 0.2542 0.7314 0.3825; neighbours 4 O at 1.50–1.55 Å
P ×1 at 0.2591 0.2343 0.8962; neighbours 4 O at 1.52–1.55 Å
P ×1 at 0.7327 0.2649 0.6156; neighbours 4 O at 1.49–1.56 Å
P ×1 at 0.7326 0.7626 0.1069; neighbours 4 O at 1.49–1.55 Å
P ×1 at 0.7749 0.3863 0.2406; neighbours 4 O at 1.47–1.59 Å
P ×1 at 0.2439 0.1119 0.2658; neighbours 4 O at 1.52–1.56 Å
H ×1 at 0.4775 0.9715 0.4824; neighbours 1 O at 1.02 Å
H ×1 at 0.4814 0.4729 0.9882; neighbours 1 O at 1.02 Å
H ×1 at 0.0196 0.5184 0.5315; neighbours 1 O at 1.02 Å
H ×1 at 0.0230 0.0169 0.0300; neighbours 1 O at 1.02 Å
O ×1 at 0.3461 0.7937 0.8566; neighbours 1 P at 1.53 Å, 1 V at 1.85 Å
O ×1 at 0.1764 0.5616 0.8975; neighbours 1 P at 1.53 Å, 1 V at 1.89 Å
O ×1 at 0.9454 0.9131 0.8509; neighbours 1 P at 1.47 Å
O ×1 at 0.8678 0.6686 0.9963; neighbours 1 P at 1.55 Å, 1 V at 1.87 Å
O ×1 at 0.1268 0.8336 0.4926; neighbours 1 P at 1.53 Å, 1 V at 1.87 Å
O ×1 at 0.0532 0.6026 0.6545; neighbours 1 H at 1.02 Å, 1 P at 1.52 Å
O ×1 at 0.8010 0.9172 0.5873; neighbours 1 P at 1.53 Å, 1 V at 1.96 Å, 1 Li at 2.12 Å
O ×1 at 0.6485 0.7004 0.6476; neighbours 1 P at 1.56 Å, 1 V at 1.82 Å
O ×1 at 0.4402 0.8478 0.3984; neighbours 1 H at 1.02 Å, 1 P at 1.55 Å, 1 Li at 1.92 Å
O ×1 at 0.4428 0.3482 0.9046; neighbours 1 H at 1.02 Å, 1 P at 1.55 Å, 1 Li at 2.16 Å
O ×1 at 0.3787 0.0052 0.1738; neighbours 1 P at 1.52 Å, 1 V at 1.98 Å
O ×1 at 0.3587 0.4940 0.6710; neighbours 1 P at 1.54 Å, 1 Li at 1.97 Å, 1 V at 2.00 Å
O ×1 at 0.3131 0.6056 0.4335; neighbours 1 P at 1.50 Å, 1 V at 1.93 Å
O ×1 at 0.3191 0.1041 0.9448; neighbours 1 P at 1.53 Å, 1 V at 1.88 Å
O ×1 at 0.1624 0.1520 0.7132; neighbours 1 P at 1.52 Å, 1 V at 1.93 Å, 1 Li at 1.96 Å
O ×1 at 0.1494 0.6505 0.2015; neighbours 1 P at 1.53 Å, 1 V at 1.86 Å
O ×1 at 0.8488 0.3533 0.7989; neighbours 1 P at 1.56 Å, 1 V at 1.79 Å
O ×1 at 0.8418 0.8524 0.2874; neighbours 1 P at 1.53 Å, 1 V at 1.91 Å, 1 Li at 2.01 Å
O ×1 at 0.6793 0.8943 0.0536; neighbours 1 P at 1.55 Å, 1 V at 1.82 Å
O ×1 at 0.6889 0.3952 0.5647; neighbours 1 P at 1.51 Å, 1 V at 1.93 Å
O ×1 at 0.6391 0.5014 0.3245; neighbours 1 P at 1.54 Å, 1 Li at 1.96 Å, 1 V at 1.99 Å
O ×1 at 0.6226 0.9892 0.8248; neighbours 1 P at 1.59 Å, 1 V at 1.81 Å
O ×1 at 0.5565 0.1502 0.6009; neighbours 1 P at 1.49 Å, 1 Li at 1.89 Å
O ×1 at 0.5583 0.6496 0.0985; neighbours 1 P at 1.49 Å, 1 Li at 2.08 Å
O ×1 at 0.3509 0.2980 0.3495; neighbours 1 P at 1.56 Å, 1 V at 1.81 Å
O ×1 at 0.1987 0.0822 0.4111; neighbours 1 P at 1.53 Å, 1 V at 1.95 Å, 1 Li at 2.08 Å
O ×1 at 0.9512 0.4011 0.3502; neighbours 1 P at 1.47 Å
O ×1 at 0.8742 0.1693 0.5137; neighbours 1 P at 1.55 Å, 1 V at 1.82 Å
O ×1 at 0.1311 0.3322 0.0062; neighbours 1 P at 1.52 Å, 1 V at 1.95 Å
O ×1 at 0.0547 0.0877 0.1558; neighbours 1 H at 1.02 Å, 1 P at 1.52 Å
O ×1 at 0.8272 0.4387 0.1038; neighbours 1 P at 1.59 Å, 1 V at 1.78 Å
O ×1 at 0.6566 0.2049 0.1387; neighbours 1 P at 1.55 Å, 1 V at 1.83 Å
Volume 261.1 Å³ per formula unit, formation energy −2.243 eV/atom

---

LiVHP2O8
Space group P1 (No. 1), 52 atoms in the conventional cell
Cell: a = 7.358 Å, b = 9.164 Å, c = 9.212 Å, α = 117.31 °, β = 97.69 °, γ = 97.73 °
Li ×1 at 0.1374 0.8504 0.7323; neighbours 5 O at 1.88–2.08 Å
Li ×1 at 0.6411 0.7376 0.3594; neighbours 5 O at 1.88–2.18 Å
Li ×1 at 0.6433 0.2341 0.8587; neighbours 5 O at 1.89–2.10 Å
Li ×1 at 0.8626 0.1512 0.2736; neighbours 5 O at 1.92–2.18 Å
V ×1 at 0.0095 0.5057 0.0080; neighbours 6 O at 1.74–1.99 Å
V ×1 at 0.4987 0.4985 0.5028; neighbours 6 O at 1.79–2.04 Å
V ×1 at 0.4989 0.9987 0.0029; neighbours 6 O at 1.79–2.02 Å
V ×1 at 0.0079 0.0054 0.5070; neighbours 6 O at 1.73–2.00 Å
P ×1 at 0.7613 0.8894 0.7335; neighbours 4 O at 1.49–1.57 Å
P ×1 at 0.2453 0.5996 0.7661; neighbours 4 O at 1.50–1.56 Å
P ×1 at 0.2640 0.7323 0.3965; neighbours 4 O at 1.49–1.60 Å
P ×1 at 0.2612 0.2336 0.8963; neighbours 4 O at 1.49–1.61 Å
P ×1 at 0.7410 0.2683 0.6090; neighbours 4 O at 1.50–1.55 Å
P ×1 at 0.7475 0.7676 0.1077; neighbours 4 O at 1.51–1.55 Å
P ×1 at 0.7606 0.3956 0.2345; neighbours 4 O at 1.49–1.60 Å
P ×1 at 0.2447 0.1067 0.2669; neighbours 4 O at 1.51–1.55 Å
H ×1 at 0.5149 0.0298 0.5142; neighbours 1 O at 1.01 Å
H ×1 at 0.5201 0.5308 0.0138; neighbours 1 O at 1.01 Å
H ×1 at 0.0225 0.5114 0.5292; neighbours 1 O at 1.01 Å
H ×1 at 0.0219 0.0142 0.0259; neighbours 1 O at 1.02 Å
O ×1 at 0.3510 0.7875 0.8498; neighbours 1 P at 1.56 Å, 1 V at 1.85 Å, 1 Li at 2.08 Å
O ×1 at 0.1881 0.5562 0.8946; neighbours 1 P at 1.50 Å, 1 V at 1.92 Å
O ×1 at 0.9406 0.9067 0.8432; neighbours 1 P at 1.49 Å, 1 Li at 1.88 Å
O ×1 at 0.8712 0.6720 0.9971; neighbours 1 P at 1.51 Å, 1 V at 1.97 Å
O ×1 at 0.1331 0.8264 0.5057; neighbours 1 P at 1.54 Å, 1 V at 1.98 Å, 1 Li at 1.99 Å
O ×1 at 0.0673 0.5966 0.6523; neighbours 1 H at 1.01 Å, 1 P at 1.55 Å, 1 Li at 2.05 Å
O ×1 at 0.8029 0.9201 0.5896; neighbours 1 P at 1.54 Å, 1 V at 2.00 Å, 1 Li at 2.06 Å
O ×1 at 0.6402 0.7048 0.6474; neighbours 1 P at 1.57 Å, 1 V at 1.79 Å
O ×1 at 0.4378 0.8426 0.4048; neighbours 1 P at 1.49 Å, 1 Li at 1.88 Å
O ×1 at 0.4412 0.3409 0.9120; neighbours 1 P at 1.49 Å, 1 Li at 1.89 Å
O ×1 at 0.3676 0.9947 0.1692; neighbours 1 P at 1.52 Å, 1 V at 1.93 Å
O ×1 at 0.3696 0.4897 0.6702; neighbours 1 P at 1.51 Å, 1 V at 1.94 Å
O ×1 at 0.3047 0.5952 0.4350; neighbours 1 P at 1.51 Å, 1 V at 1.96 Å
O ×1 at 0.2975 0.0831 0.9181; neighbours 1 P at 1.53 Å, 1 V at 1.99 Å, 1 Li at 2.07 Å
O ×1 at 0.1420 0.1448 0.7055; neighbours 1 P at 1.61 Å, 1 V at 1.73 Å
O ×1 at 0.1410 0.6430 0.2094; neighbours 1 P at 1.60 Å, 1 V at 1.74 Å
O ×1 at 0.8444 0.3455 0.7920; neighbours 1 P at 1.53 Å, 1 V at 1.94 Å, 1 Li at 2.01 Å
O ×1 at 0.8464 0.8444 0.2937; neighbours 1 P at 1.54 Å, 1 V at 1.92 Å, 1 Li at 2.00 Å
O ×1 at 0.6977 0.9092 0.0776; neighbours 1 P at 1.53 Å, 1 V at 1.96 Å, 1 Li at 2.16 Å
O ×1 at 0.6880 0.3953 0.5608; neighbours 1 P at 1.50 Å, 1 V at 1.93 Å
O ×1 at 0.6336 0.5092 0.3273; neighbours 1 P at 1.53 Å, 1 Li at 1.97 Å, 1 V at 2.04 Å
O ×1 at 0.6338 0.0032 0.8278; neighbours 1 P at 1.54 Å, 1 Li at 1.99 Å, 1 V at 2.02 Å
O ×1 at 0.5611 0.1526 0.6010; neighbours 1 H at 1.01 Å, 1 P at 1.55 Å, 1 Li at 2.10 Å
O ×1 at 0.5607 0.6558 0.0929; neighbours 1 H at 1.01 Å, 1 P at 1.55 Å, 1 Li at 2.18 Å
O ×1 at 0.3523 0.2907 0.3482; neighbours 1 P at 1.53 Å, 1 V at 1.83 Å
O ×1 at 0.1864 0.0649 0.3971; neighbours 1 P at 1.51 Å, 1 V at 1.93 Å
O ×1 at 0.9277 0.3923 0.3430; neighbours 1 P at 1.49 Å, 1 Li at 1.96 Å
O ×1 at 0.8618 0.1672 0.4923; neighbours 1 P at 1.54 Å, 1 Li at 1.95 Å, 1 V at 1.99 Å
O ×1 at 0.1257 0.3215 0.9976; neighbours 1 P at 1.51 Å, 1 V at 1.96 Å
O ×1 at 0.0580 0.0878 0.1529; neighbours 1 H at 1.02 Å, 1 P at 1.55 Å, 1 Li at 1.92 Å
O ×1 at 0.8035 0.4259 0.0922; neighbours 1 P at 1.52 Å, 1 V at 1.99 Å, 1 Li at 2.10 Å
O ×1 at 0.6347 0.2072 0.1433; neighbours 1 P at 1.60 Å, 1 V at 1.79 Å, 1 Li at 2.18 Å
Volume 133.3 Å³ per formula unit, formation energy −2.352 eV/atom

---

Li4V2H3P4O16
Space group P1 (No. 1), 29 atoms in the conventional cell
Cell: a = 4.872 Å, b = 7.479 Å, c = 8.186 Å, α = 89.91 °, β = 89.07 °, γ = 76.45 °
Li ×1 at 0.1083 0.3156 0.3537; neighbours 4 O at 1.92–1.99 Å
Li ×1 at 0.3677 0.1632 0.8599; neighbours 4 O at 1.90–2.01 Å
Li ×1 at 0.6083 0.8388 0.1337; neighbours 5 O at 1.90–2.45 Å
Li ×1 at 0.9199 0.6862 0.6439; neighbours 4 O at 1.89–2.23 Å
V ×1 at 0.4953 0.9940 0.5009; neighbours 6 O at 2.09–2.18 Å
V ×1 at 0.9942 0.5023 0.9993; neighbours 6 O at 1.98–2.04 Å
P ×1 at 0.1236 0.7359 0.3335; neighbours 4 O at 1.51–1.61 Å
P ×1 at 0.3749 0.7623 0.8530; neighbours 4 O at 1.51–1.55 Å
P ×1 at 0.6180 0.2400 0.1496; neighbours 4 O at 1.51–1.58 Å
P ×1 at 0.8627 0.2611 0.6623; neighbours 4 O at 1.50–1.62 Å
H ×1 at 0.4430 0.4981 0.4287; neighbours 1 O at 0.97 Å
H ×1 at 0.6014 0.5499 0.6286; neighbours 1 O at 0.99 Å
H ×1 at 0.9490 0.0236 0.0100; neighbours 1 O at 1.01 Å
O ×1 at 0.0928 0.1689 0.5447; neighbours 1 P at 1.50 Å, 1 Li at 1.92 Å, 1 V at 2.11 Å
O ×1 at 0.0019 0.6935 0.1725; neighbours 1 P at 1.52 Å, 1 Li at 2.00 Å, 1 V at 2.02 Å
O ×1 at 0.2395 0.5384 0.4171; neighbours 1 H at 0.97 Å, 1 P at 1.61 Å, 1 Li at 1.99 Å
O ×1 at 0.3803 0.3375 0.0394; neighbours 1 P at 1.52 Å, 1 Li at 1.98 Å, 1 V at 2.02 Å
O ×1 at 0.1499 0.6475 0.8332; neighbours 1 P at 1.55 Å, 1 Li at 1.91 Å, 1 V at 1.99 Å
O ×1 at 0.2499 0.9491 0.9280; neighbours 1 P at 1.51 Å, 2 Li at 1.90–2.45 Å
O ×1 at 0.3635 0.8306 0.3150; neighbours 1 P at 1.51 Å, 1 Li at 1.90 Å, 1 V at 2.15 Å
O ×1 at 0.5041 0.1913 0.3117; neighbours 1 P at 1.51 Å, 1 Li at 1.96 Å, 1 V at 2.14 Å
O ×1 at 0.5012 0.7784 0.6815; neighbours 1 P at 1.54 Å, 1 Li at 2.01 Å, 1 V at 2.18 Å
O ×1 at 0.7538 0.0520 0.0610; neighbours 1 H at 1.01 Å, 1 P at 1.58 Å, 1 Li at 1.98 Å
O ×1 at 0.6332 0.1579 0.6852; neighbours 1 P at 1.51 Å, 1 Li at 1.91 Å, 1 V at 2.16 Å
O ×1 at 0.8445 0.3497 0.1698; neighbours 1 P at 1.53 Å, 1 Li at 1.97 Å, 1 V at 2.03 Å
O ×1 at 0.6104 0.6575 0.9636; neighbours 1 P at 1.54 Å, 1 Li at 1.94 Å, 1 V at 1.98 Å
O ×1 at 0.7367 0.4526 0.5686; neighbours 1 H at 0.99 Å, 1 P at 1.62 Å, 1 Li at 2.23 Å
O ×1 at 0.9743 0.3140 0.8233; neighbours 1 P at 1.52 Å, 1 Li at 2.01 Å, 1 V at 2.04 Å
O ×1 at 0.8986 0.8306 0.4532; neighbours 1 P at 1.51 Å, 1 Li at 1.89 Å, 1 V at 2.09 Å
Volume 289.9 Å³ per formula unit, formation energy −2.382 eV/atom

---

LiVHP3O10
Space group Cc (No. 9), 64 atoms in the conventional cell
Cell: a = 12.199 Å, b = 8.136 Å, c = 9.388 Å, β = 112.53 °
Li ×4 at 0.0094 0.3271 0.2804; neighbours 2 O at 1.88–2.13 Å
V ×4 at 0.7467 0.2538 0.4952; neighbours 6 O at 1.95–2.01 Å
P ×4 at 0.2964 0.5731 0.2024; neighbours 4 O at 1.48–1.59 Å
P ×4 at 0.9981 0.8646 0.2427; neighbours 4 O at 1.48–1.60 Å
P ×4 at 0.6961 0.5808 0.2913; neighbours 4 O at 1.50–1.62 Å
H ×4 at 0.7786 0.2620 0.0374; neighbours 1 O at 1.00 Å
O ×4 at 0.4190 0.4863 0.2986; neighbours 2 P at 1.59–1.60 Å
O ×4 at 0.2197 0.4635 0.0763; neighbours 1 P at 1.49 Å, 1 V at 2.00 Å
O ×4 at 0.2428 0.6293 0.3109; neighbours 1 P at 1.48 Å, 1 V at 1.99 Å
O ×4 at 0.1566 0.2200 0.3669; neighbours 1 P at 1.51 Å, 1 Li at 1.88 Å
O ×4 at 0.0697 0.7726 0.3842; neighbours 1 P at 1.48 Å, 1 V at 2.01 Å
O ×4 at 0.9235 0.7727 0.1027; neighbours 1 P at 1.48 Å, 1 V at 2.01 Å
O ×4 at 0.8425 0.2255 0.1354; neighbours 1 H at 1.00 Å, 1 P at 1.59 Å, 1 Li at 2.13 Å
O ×4 at 0.7502 0.6343 0.1801; neighbours 1 P at 1.50 Å, 1 V at 1.95 Å
O ×4 at 0.7758 0.4594 0.4074; neighbours 1 P at 1.52 Å, 1 V at 1.96 Å
O ×4 at 0.5767 0.4826 0.1877; neighbours 2 P at 1.58–1.62 Å
Volume 215.2 Å³ per formula unit, formation energy −2.371 eV/atom